## Crystal structures (computed, ±0.05 eV per atom)

### NaCr5Se8
Space group C2/m (No. 12), 28 atoms in the conventional cell
Cell: a = 18.786 Å, b = 3.619 Å, c = 8.837 Å, β = 105.83 °
Na ×2 at 0.0000 0.5000 0.0000; neighbours 10 Se at 3.29–3.70 Å
Cr ×2 at 0.0000 0.0000 0.5000; neighbours 6 Se at 2.47–2.54 Å
Cr ×4 at 0.1561 0.5000 0.4716; neighbours 6 Se at 2.50–2.62 Å
Cr ×4 at 0.2045 0.5000 0.8335; neighbours 6 Se at 2.47–2.59 Å
Se ×4 at 0.4244 0.0000 0.3448; neighbours 4 Cr at 2.47–2.50 Å, 1 Na at 3.70 Å
Se ×4 at 0.4198 0.5000 0.6898; neighbours 3 Cr at 2.50–2.54 Å, 2 Na at 3.29 Å
Se ×4 at 0.3317 0.5000 0.0093; neighbours 3 Cr at 2.47–2.49 Å, 2 Na at 3.66 Å
Se ×4 at 0.2621 0.5000 0.3458; neighbours 5 Cr at 2.53–2.62 Å
Volume 289.0 Å³ per formula unit, formation energy -11.10 eV per formula unit

---

### Na3Cr11Se20
Space group Cm (No. 8), 68 atoms in the conventional cell
Cell: a = 25.108 Å, b = 3.640 Å, c = 19.229 Å, β = 125.99 °
Na ×2 at 0.2453 0.5000 0.4828; neighbours 6 Se at 2.81–2.93 Å
Na ×2 at 0.6109 0.5000 0.2534; neighbours 6 Se at 2.95–3.45 Å
Na ×2 at 0.9702 0.5000 0.9477; neighbours 6 Se at 2.88–3.06 Å
Cr ×2 at 0.5956 0.0000 0.9123; neighbours 6 Se at 2.50–2.57 Å
Cr ×2 at 0.8101 0.0000 0.8975; neighbours 6 Se at 2.49–2.56 Å
Cr ×2 at 0.4962 0.5000 0.7255; neighbours 6 Se at 2.46–2.66 Å
Cr ×2 at 0.6053 0.5000 0.7029; neighbours 6 Se at 2.52 Å
Cr ×2 at 0.7161 0.5000 0.6878; neighbours 6 Se at 2.44–2.62 Å
Cr ×2 at 0.4012 0.0000 0.5125; neighbours 6 Se at 2.50–2.55 Å
Cr ×2 at 0.6191 0.0000 0.4961; neighbours 6 Se at 2.48–2.89 Å
Cr ×2 at 0.2958 0.5000 0.3233; neighbours 6 Se at 2.46–2.57 Å
Cr ×2 at 0.4018 0.5000 0.2938; neighbours 6 Se at 2.44–2.57 Å
Cr ×2 at 0.1943 0.0000 0.1174; neighbours 6 Se at 2.48–2.56 Å
Cr ×2 at 0.3923 0.0000 0.0892; neighbours 6 Se at 2.44–2.53 Å
Se ×2 at 0.5783 0.5000 0.9878; neighbours 3 Cr at 2.48–2.52 Å, 2 Na at 2.97 Å
Se ×2 at 0.7804 0.5000 0.9572; neighbours 3 Cr at 2.44–2.49 Å
Se ×2 at 0.4750 0.0000 0.7923; neighbours 3 Cr at 2.46–2.51 Å, 1 Na at 3.06 Å
Se ×2 at 0.6911 0.0000 0.7630; neighbours 5 Cr at 2.52–2.62 Å
Se ×2 at 0.3848 0.5000 0.5883; neighbours 3 Cr at 2.47–2.51 Å, 1 Na at 2.83 Å
Se ×2 at 0.6183 0.5000 0.8435; neighbours 4 Cr at 2.50–2.52 Å
Se ×2 at 0.5929 0.5000 0.5627; neighbours 4 Cr at 2.53–2.57 Å
Se ×2 at 0.8296 0.5000 0.8227; neighbours 3 Cr at 2.48–2.54 Å, 1 Na at 2.88 Å
Se ×2 at 0.2805 0.0000 0.3964; neighbours 3 Cr at 2.46–2.50 Å, 3 Na at 2.93–3.45 Å
Se ×2 at 0.5199 0.0000 0.6463; neighbours 5 Cr at 2.52–2.66 Å
Se ×2 at 0.4870 0.0000 0.3387; neighbours 1 Se at 2.37 Å, 3 Cr at 2.54–2.89 Å
Se ×2 at 0.7368 0.0000 0.6219; neighbours 3 Cr at 2.44–2.49 Å, 1 Na at 2.81 Å
Se ×2 at 0.1762 0.5000 0.1952; neighbours 3 Cr at 2.53–2.56 Å, 2 Na at 3.07 Å
Se ×2 at 0.4209 0.5000 0.4382; neighbours 4 Cr at 2.53–2.57 Å
Se ×2 at 0.3599 0.5000 0.1428; neighbours 3 Cr at 2.44–2.45 Å
Se ×2 at 0.6365 0.5000 0.4240; neighbours 2 Cr at 2.48 Å, 3 Na at 2.90–2.95 Å
Se ×2 at 0.3144 0.0000 0.2453; neighbours 5 Cr at 2.53–2.57 Å
Se ×2 at 0.5030 0.0000 0.2289; neighbours 1 Se at 2.37 Å, 1 Cr at 2.48 Å, 2 Na at 3.06 Å
Se ×2 at 0.2153 0.5000 0.0475; neighbours 3 Cr at 2.49–2.57 Å
Se ×2 at 0.4271 0.5000 0.0321; neighbours 3 Cr at 2.53 Å, 2 Na at 3.03 Å
Volume 711.0 Å³ per formula unit, formation energy -25.15 eV per formula unit

---

### NbCr2
Space group I-4m2 (No. 119), 48 atoms in the conventional cell
Cell: a = 7.992 Å, c = 10.842 Å
Nb ×4 at 0.0000 0.5000 0.0871; neighbours 10 Cr at 2.69–3.03 Å, 5 Nb at 3.04–3.53 Å
Nb ×8 at 0.8024 0.1976 0.5000; neighbours 8 Cr at 2.63–2.83 Å, 6 Nb at 3.02–3.16 Å
Nb ×4 at 0.0000 0.0000 0.6878; neighbours 10 Cr at 2.71–2.96 Å, 5 Nb at 3.02–4.07 Å
Cr ×8 at 0.5000 0.7506 0.3768; neighbours 8 Cr at 2.40–2.78 Å, 4 Nb at 2.79–3.03 Å
Cr ×8 at 0.0000 0.6622 0.6643; neighbours 8 Cr at 2.41–2.78 Å, 4 Nb at 2.63–3.02 Å
Cr ×8 at 0.5000 0.3366 0.5891; neighbours 8 Cr at 2.40–2.67 Å, 4 Nb at 2.69–2.83 Å
Cr ×8 at 0.2021 0.2979 0.2500; neighbours 8 Cr at 2.61–3.23 Å, 6 Nb at 2.83–2.96 Å
Volume 43.3 Å³ per formula unit, formation energy 0.56 eV per formula unit

---

### NbCr2
Space group Fd-3m (No. 227), 24 atoms in the conventional cell, origin choice 2
Cell: a = 6.969 Å
Nb ×8 at 0.1250 0.6250 0.6250; neighbours 12 Cr at 2.89 Å, 4 Nb at 3.02 Å
Cr ×16 at 0.2500 0.7500 0.0000; neighbours 6 Cr at 2.46 Å, 6 Nb at 2.89 Å
Volume 42.3 Å³ per formula unit, formation energy -0.15 eV per formula unit
Same arrangement of atoms: YCu2, PrAl2, CeFe2, Mg2Nd

---

### Nb4Cr
Space group P-1 (No. 2), 10 atoms in the conventional cell
Cell: a = 5.429 Å, b = 5.463 Å, c = 7.119 Å, α = 70.23 °, β = 85.42 °, γ = 60.88 °
Nb ×2 at 0.3731 0.6713 0.8060; neighbours 3 Cr at 2.57–3.18 Å, 10 Nb at 2.70–3.38 Å
Nb ×2 at 0.8826 0.1888 0.8039; neighbours 3 Cr at 2.61–3.26 Å, 10 Nb at 2.67–3.59 Å
Nb ×2 at 0.6529 0.7077 0.4218; neighbours 4 Cr at 2.85–3.23 Å, 12 Nb at 2.98–3.35 Å
Nb ×2 at 0.1295 0.3176 0.1950; neighbours 3 Cr at 2.57–3.52 Å, 10 Nb at 2.67–3.59 Å
Cr ×1 at 0.5000 0.0000 0.0000; neighbours 14 Nb at 2.60–3.52 Å
Cr ×1 at 0.0000 0.0000 0.5000; neighbours 12 Nb at 2.57–3.23 Å
Volume 86.3 Å³ per formula unit, formation energy 1.23 eV per formula unit

---

### Nb3Cr
Space group Fm-3m (No. 225), 16 atoms in the conventional cell
Cell: a = 6.397 Å
Nb ×8 at 0.7500 0.2500 0.7500; neighbours 4 Cr at 2.77 Å, 10 Nb at 2.77–3.20 Å
Nb ×4 at 0.0000 0.0000 0.0000; neighbours 8 Nb at 2.77 Å, 6 Cr at 3.20 Å
Cr ×4 at 0.0000 0.0000 0.5000; neighbours 14 Nb at 2.77–3.20 Å
Volume 65.4 Å³ per formula unit, formation energy 0.25 eV per formula unit
Same arrangement of atoms: Ca3Nd, Mn3Ga, Sr3Yb, MgNb3